# Crystal structures of FeNS2O8 (calculated, machine-learned potential, ±8 kJ/mol)

A) P1, 162.8 Å³ per formula unit, relative energy 0.0 kJ/mol; a = 4.866 Å, b = 4.867 Å, c = 16.008 Å, α = 82.5 °, β = 85.9 °, γ = 60.0 °
   Fe: 6 O at 1.92–2.09 Å
   S: 4 O at 1.41–1.61 Å
   N: 1 O at 1.35 Å
   O: 0 to 1 N at 1.35 Å, 1 S at 1.41–1.61 Å, 0 to 1 Fe at 1.92–2.09 Å
B) P1, 164.1 Å³ per formula unit, relative energy 2.8 kJ/mol; a = 4.853 Å, b = 4.856 Å, c = 8.216 Å, α = 80.0 °, β = 79.3 °, γ = 60.0 °
   Fe: 6 O at 1.92–2.09 Å
   S: 4 O at 1.41–1.61 Å
   N: 1 O at 1.35 Å
   O: 1 S at 1.41–1.61 Å, 0 to 1 Fe at 1.92–2.09 Å, 0 to 1 N at 1.35 Å


# Crystal structures of FeNb2O6 (±7 meV/atom)

A) Pbcn, 102.2 Å³ per formula unit, energy above the lowest 0 meV/atom; a = 14.214 Å, b = 5.720 Å, c = 5.028 Å
   Nb: 6 O at 1.80–2.27 Å
   Fe: 6 O at 2.09–2.13 Å
   O: 1 to 3 Nb at 1.80–2.27 Å, 0 to 2 Fe at 2.09–2.13 Å

B) P2_1/c, 109.0 Å³ per formula unit, energy above the lowest 52 meV/atom; a = 5.685 Å, b = 5.217 Å, c = 15.647 Å, β = 110.1 °
   Nb: 6 O at 1.79–2.28 Å
   Fe: 6 O at 2.01–2.33 Å
   O: 1 to 3 Nb at 1.79–2.28 Å, 0 to 2 Fe at 2.01–2.33 Å


# Crystal structures of FeNb2S4

A) P-3m1, 115.6 Å³ per formula unit, energy above the lowest 0 meV/atom; a = 3.313 Å, c = 12.162 Å
   Nb (0.000, 0.000, 0.743): 6 S at 2.46–2.50 Å
   Fe (0.000, 0.000, 0.000): 6 S at 2.44 Å
   S (0.333, 0.667, 0.384): 3 Nb at 2.46 Å
   S (0.667, 0.333, 0.875): 3 Fe at 2.44 Å, 3 Nb at 2.50 Å
B) Pnma, 115.3 Å³ per formula unit, energy above the lowest 237 meV/atom; a = 10.714 Å, b = 3.294 Å, c = 13.069 Å
   Nb (0.039, 0.750, 0.584): 6 S at 2.48–2.55 Å, 2 Nb at 2.88 Å
   Nb (0.120, 0.750, 0.103): 7 S at 2.54–2.61 Å
   Fe (0.260, 0.750, 0.341): 7 S at 2.42–2.74 Å
   S (0.324, 0.750, 0.994): 4 Nb at 2.50–2.61 Å, 2 Fe at 2.74 Å
   S (0.236, 0.750, 0.694): 2 Fe at 2.53 Å, 3 Nb at 2.55 Å
   S (0.060, 0.750, 0.912): 3 Nb at 2.54–2.57 Å, 2 Fe at 2.70 Å
   S (0.043, 0.750, 0.291): 1 Fe at 2.42 Å, 3 Nb at 2.48–2.60 Å
C) Pnma, 128.9 Å³ per formula unit, energy above the lowest 198 meV/atom; a = 8.532 Å, b = 3.349 Å, c = 18.050 Å
   Nb (0.120, 0.250, 0.974): 6 S at 2.47–2.65 Å, 2 Nb at 2.81 Å
   Nb (0.478, 0.250, 0.104): 6 S at 2.32–2.79 Å, 2 Fe at 2.79 Å
   Fe (0.267, 0.250, 0.645): 5 S at 2.32–2.61 Å, 2 Nb at 2.79 Å
   S (0.323, 0.250, 0.864): 3 Nb at 2.45–2.63 Å
   S (0.346, 0.250, 0.216): 2 Fe at 2.32 Å, 1 Nb at 2.32 Å
   S (0.015, 0.250, 0.104): 3 Nb at 2.47–2.50 Å, 2 Fe at 2.61 Å
   S (0.164, 0.250, 0.523): 1 Fe at 2.37 Å, 5 Nb at 2.52–2.79 Å